## Relaxed crystal structures (computed, ±5 kJ/mol per atom)

Ag2Ga2Se3S
Space group C2 (No. 5), 16 atoms in the conventional cell
Cell: a = 12.184 Å, b = 5.957 Å, c = 5.860 Å, β = 118.12 °
Ga ×4; neighbours 1 S at 2.29 Å, 3 Se at 2.40 Å
Ag ×4; neighbours 1 S at 2.53 Å, 3 Se at 2.62–2.64 Å
Se ×2; neighbours 2 Ga at 2.40 Å, 2 Ag at 2.64 Å
Se ×4; neighbours 2 Ga at 2.40 Å, 2 Ag at 2.62–2.64 Å
S ×2; neighbours 2 Ga at 2.29 Å, 2 Ag at 2.53 Å
Volume 187.5 Å³ per formula unit, formation energy -456 kJ/mol

---

Li2PmSi
Space group Fm-3m (No. 225), 16 atoms in the conventional cell
Cell: a = 6.466 Å
Li ×8; neighbours 4 Si at 2.80 Å, 4 Pm at 2.80 Å
Pm ×4; neighbours 8 Li at 2.80 Å, 6 Si at 3.23 Å, 12 Pm at 4.57 Å
Si ×4; neighbours 8 Li at 2.80 Å, 6 Pm at 3.23 Å
Volume 67.6 Å³ per formula unit, formation energy -126 kJ/mol
Same arrangement of atoms: UNi2In, CeAu2Cd, YbAcAu2, AcCdHg2


## Relaxed crystal structures (±1.2 kcal/mol per atom)

### SmRh5Ge3
Space group P6_3/m (No. 176), 108 atoms in the conventional cell
Cell: a = 22.423 Å, c = 3.886 Å
Sm ×6 at 0.2654 0.0358 0.2500; neighbours 6 Ge at 3.07–3.12 Å, 12 Rh at 3.09–3.70 Å, 2 Sm at 3.89 Å
Sm ×6 at 0.6169 0.1391 0.2500; neighbours 6 Ge at 3.05–3.15 Å, 12 Rh at 3.07–3.55 Å, 2 Sm at 3.89 Å
Ge ×6 at 0.1099 0.1732 0.2500; neighbours 7 Rh at 2.40–2.57 Å, 2 Sm at 3.12 Å
Ge ×6 at 0.3626 0.5274 0.2500; neighbours 6 Rh at 2.44–2.56 Å, 2 Ge at 2.81–2.84 Å, 2 Sm at 3.05 Å
Ge ×6 at 0.2225 0.4880 0.2500; neighbours 6 Rh at 2.44–2.55 Å, 2 Ge at 2.81–2.84 Å, 2 Sm at 3.05 Å
Ge ×6 at 0.2613 0.3852 0.2500; neighbours 6 Rh at 2.44–2.55 Å, 2 Ge at 2.84 Å, 2 Sm at 3.10 Å
Ge ×6 at 0.0160 0.4306 0.2500; neighbours 7 Rh at 2.41–2.51 Å, 2 Sm at 3.15 Å
Ge ×6 at 0.3167 0.2342 0.2500; neighbours 7 Rh at 2.42–2.51 Å, 2 Sm at 3.07 Å
Rh ×6 at 0.2572 0.6100 0.2500; neighbours 2 Ge at 2.44 Å, 6 Rh at 2.66–2.82 Å, 2 Sm at 3.07 Å
Rh ×6 at 0.5516 0.2479 0.2500; neighbours 4 Ge at 2.55 Å, 6 Rh at 2.82–2.88 Å, 2 Sm at 3.41 Å
Rh ×6 at 0.1397 0.2944 0.2500; neighbours 4 Ge at 2.45–2.51 Å, 5 Rh at 2.78–2.93 Å, 3 Sm at 3.09–3.45 Å
Rh ×6 at 0.0422 0.5488 0.2500; neighbours 4 Ge at 2.41–2.51 Å, 5 Rh at 2.76–2.88 Å, 3 Sm at 3.19–3.55 Å
Rh ×6 at 0.4072 0.2052 0.2500; neighbours 5 Ge at 2.42–2.54 Å, 6 Rh at 2.81–2.93 Å, 2 Sm at 3.50–3.53 Å
Rh ×6 at 0.1968 0.1404 0.2500; neighbours 4 Ge at 2.40–2.48 Å, 5 Rh at 2.75–2.98 Å, 3 Sm at 3.18–3.39 Å
Rh ×6 at 0.1016 0.3948 0.2500; neighbours 4 Ge at 2.42–2.51 Å, 5 Rh at 2.78–2.88 Å, 3 Sm at 3.20–3.43 Å
Rh ×6 at 0.0880 0.0073 0.2500; neighbours 3 Ge at 2.40–2.57 Å, 9 Rh at 2.72–3.28 Å, 1 Sm at 3.70 Å
Rh ×6 at 0.4472 0.1049 0.2500; neighbours 5 Ge at 2.43–2.55 Å, 6 Rh at 2.81–2.91 Å, 2 Sm at 3.49–3.56 Å
Rh ×6 at 0.3522 0.3558 0.2500; neighbours 4 Ge at 2.43–2.51 Å, 5 Rh at 2.76–2.91 Å, 3 Sm at 3.14–3.54 Å
Volume 141.0 Å³ per formula unit, formation energy -154 kcal/mol

### MgNiTe4O12
Space group P1 (No. 1), 18 atoms in the conventional cell
Cell: a = 5.167 Å, b = 5.812 Å, c = 7.628 Å, α = 83.01 °, β = 89.13 °, γ = 88.94 °
Mg ×1 at 0.0053 0.5810 0.7828; neighbours 6 O at 1.98–2.38 Å
Ni ×1 at 0.0029 0.6144 0.2972; neighbours 6 O at 2.01–2.15 Å
Te ×1 at 0.0042 0.9989 0.9712; neighbours 6 O at 1.83–2.35 Å
Te ×1 at 0.5081 0.4805 0.5025; neighbours 6 O at 1.86–2.02 Å
Te ×1 at 0.0307 0.0412 0.5034; neighbours 3 O at 1.93–1.98 Å
Te ×1 at 0.5189 0.4502 0.0161; neighbours 5 O at 1.95–2.41 Å
O ×1 at 0.6864 0.7429 0.4093; neighbours 1 Te at 1.86 Å, 1 Ni at 2.01 Å
O ×1 at 0.8534 0.9719 0.7348; neighbours 2 Te at 1.98–2.00 Å, 1 Mg at 2.38 Å
O ×1 at 0.6827 0.1377 0.0487; neighbours 2 Te at 1.95–1.98 Å
O ×1 at 0.8274 0.3154 0.4205; neighbours 2 Te at 1.94–2.02 Å, 1 Ni at 2.09 Å
O ×1 at 0.1450 0.2821 0.9004; neighbours 2 Te at 1.83–2.41 Å, 1 Mg at 1.98 Å
O ×1 at 0.6533 0.4732 0.7288; neighbours 2 Te at 1.89–2.28 Å, 1 Mg at 2.00 Å
O ×1 at 0.3657 0.4471 0.2682; neighbours 2 Te at 1.98–2.07 Å, 1 Ni at 2.12 Å
O ×1 at 0.8269 0.6296 0.0451; neighbours 2 Te at 1.95–2.35 Å, 1 Ni at 2.13 Å, 1 Mg at 2.24 Å
O ×1 at 0.1873 0.6228 0.5465; neighbours 1 Te at 1.88 Å, 1 Mg at 2.01 Å, 1 Ni at 2.15 Å
O ×1 at 0.2496 0.7933 0.8906; neighbours 1 Te at 1.87 Å, 1 Mg at 2.03 Å
O ×1 at 0.1125 0.9361 0.2032; neighbours 1 Te at 1.86 Å, 1 Ni at 2.01 Å
O ×1 at 0.3456 0.1794 0.5717; neighbours 2 Te at 1.93–1.97 Å
Volume 227.3 Å³ per formula unit, formation energy -506 kcal/mol